## Crystal structure (calculated, ±0.03 eV per atom)

### MgBi2O4
Space group P1 (No. 1), 56 atoms in the conventional cell
Cell: a = 6.606 Å, b = 6.635 Å, c = 20.906 Å, α = 83.36 °, β = 83.12 °, γ = 72.67 °
Mg ×1 at 0.9287 0.7538 0.9728
Mg ×1 at 0.2759 0.5051 0.8745
Mg ×1 at 0.3575 0.6978 0.7371
Mg ×1 at 0.1900 0.0686 0.6152
Mg ×1 at 0.8190 0.9288 0.3735
Mg ×1 at 0.9811 0.0106 0.4931
Mg ×1 at 0.6790 0.5361 0.1362
Mg ×1 at 0.7349 0.7759 0.2538
Bi ×1 at 0.3996 0.9164 0.8902
Bi ×1 at 0.2534 0.2189 0.7454
Bi ×1 at 0.8186 0.2902 0.8696
Bi ×1 at 0.3995 0.3109 0.4629
Bi ×1 at 0.1313 0.5764 0.6147
Bi ×1 at 0.8581 0.8374 0.7732
Bi ×1 at 0.0809 0.1231 0.2138
Bi ×1 at 0.6904 0.1271 0.6215
Bi ×1 at 0.8881 0.4352 0.3701
Bi ×1 at 0.6173 0.6717 0.5315
Bi ×1 at 0.3138 0.8610 0.3738
Bi ×1 at 0.1590 0.6206 0.1310
Bi ×1 at 0.6358 0.0221 0.1181
Bi ×1 at 0.4336 0.3489 0.2823
Bi ×1 at 0.5177 0.4908 0.0010
Bi ×1 at 0.0843 0.1914 0.0152
O ×1 at 0.8904 0.0729 0.9496
O ×1 at 0.4761 0.6960 0.8199
O ×1 at 0.2474 0.7029 0.9446
O ×1 at 0.6632 0.7421 0.9367
O ×1 at 0.0043 0.0507 0.8014
O ×1 at 0.3911 0.9602 0.6874
O ×1 at 0.5234 0.2460 0.8645
O ×1 at 0.3975 0.2438 0.5645
O ×1 at 0.0355 0.3168 0.6780
O ×1 at 0.0501 0.4273 0.9414
O ×1 at 0.3840 0.4775 0.6762
O ×1 at 0.1186 0.5919 0.7941
O ×1 at 0.0625 0.7865 0.4334
O ×1 at 0.7728 0.8764 0.5587
O ×1 at 0.2998 0.8232 0.5584
O ×1 at 0.0116 0.1343 0.3164
O ×1 at 0.7126 0.1553 0.4384
O ×1 at 0.9985 0.8504 0.6753
O ×1 at 0.2312 0.1161 0.4359
O ×1 at 0.9363 0.2054 0.5615
O ×1 at 0.6275 0.5198 0.3124
O ×1 at 0.9327 0.4401 0.1907
O ×1 at 0.9614 0.6882 0.3133
O ×1 at 0.8931 0.7639 0.0720
O ×1 at 0.5505 0.7975 0.1857
O ×1 at 0.6106 0.7399 0.4303
O ×1 at 0.8688 0.9746 0.1877
O ×1 at 0.5888 0.0353 0.3104
O ×1 at 0.2566 0.3783 0.0674
O ×1 at 0.8032 0.3283 0.0679
O ×1 at 0.5010 0.3457 0.1842
O ×1 at 0.4514 0.6938 0.0715
Volume 108.2 Å³ per formula unit, formation energy -11.27 eV per formula unit

## Crystal structure (±0.05 eV per atom)

### Mg3Bi
Space group Imm2 (No. 44), 8 atoms in the conventional cell
Cell: a = 3.430 Å, b = 10.493 Å, c = 5.442 Å
Mg ×2 at 0.5000 0.0000 0.8370; neighbours 4 Bi at 3.19–3.24 Å, 8 Mg at 3.20–3.43 Å
Mg ×4 at 0.0000 0.7501 0.9991; neighbours 3 Bi at 3.19–3.26 Å, 9 Mg at 3.20–3.43 Å
Bi ×2 at 0.5000 0.5000 0.8321; neighbours 10 Mg at 3.19–3.26 Å, 2 Bi at 3.43 Å
Volume 97.9 Å³ per formula unit, formation energy -0.19 eV per formula unit

## Crystal structures (±3 kJ/mol per atom)

MgBiO3
Space group Pc (No. 7), 20 atoms in the conventional cell
Cell: a = 5.382 Å, b = 5.668 Å, c = 9.430 Å, β = 124.12 °
Mg ×2 at 0.7908 0.7399 0.2920; neighbours 6 O at 2.04–2.22 Å
Mg ×2 at 0.2986 0.2320 0.2993; neighbours 6 O at 2.05–2.24 Å
Bi ×2 at 0.5569 0.7826 0.5527; neighbours 7 O at 2.16–2.81 Å
Bi ×2 at 0.0031 0.3033 0.5132; neighbours 6 O at 2.04–2.24 Å
O ×2 at 0.0611 0.1163 0.7209; neighbours 2 Mg at 2.08–2.24 Å, 2 Bi at 2.09–2.81 Å
O ×2 at 0.9291 0.5900 0.7634; neighbours 2 Mg at 2.08 Å, 2 Bi at 2.16–2.24 Å
O ×2 at 0.1698 0.3376 0.0593; neighbours 2 Mg at 2.05–2.22 Å, 2 Bi at 2.17–2.23 Å
O ×2 at 0.6051 0.4873 0.8965; neighbours 2 Mg at 2.10–2.18 Å, 2 Bi at 2.14–2.24 Å
O ×2 at 0.6859 0.0529 0.3526; neighbours 2 Mg at 2.04–2.11 Å, 3 Bi at 2.08–2.80 Å
O ×2 at 0.3995 0.2060 0.5501; neighbours 2 Bi at 2.04–2.54 Å, 2 Mg at 2.08–2.11 Å
Volume 59.5 Å³ per formula unit, formation energy -880 kJ/mol

MgBi2O4
Space group P1 (No. 1), 14 atoms in the conventional cell
Cell: a = 3.577 Å, b = 5.340 Å, c = 11.314 Å, α = 82.88 °, β = 82.44 °, γ = 86.04 °
Mg ×1 at 0.3395 0.7399 0.7484; neighbours 4 O at 1.98–2.02 Å
Mg ×1 at 0.6633 0.2370 0.2800; neighbours 5 O at 2.00–2.20 Å
Bi ×1 at 0.2166 0.6777 0.0964; neighbours 4 O at 2.14–2.35 Å
Bi ×1 at 0.8674 0.2713 0.9196; neighbours 6 O at 2.15–2.92 Å
Bi ×1 at 0.1953 0.7785 0.4075; neighbours 5 O at 2.07–2.71 Å
Bi ×1 at 0.8288 0.2418 0.5938; neighbours 4 O at 2.10–2.54 Å
O ×1 at 0.6708 0.5974 0.3145; neighbours 1 Mg at 2.01 Å, 2 Bi at 2.12–2.57 Å
O ×1 at 0.3515 0.3948 0.6940; neighbours 1 Mg at 2.01 Å, 3 Bi at 2.10–2.92 Å
O ×1 at 0.2544 0.5827 0.9169; neighbours 1 Mg at 1.98 Å, 3 Bi at 2.14–2.66 Å
O ×1 at 0.7224 0.4104 0.0948; neighbours 1 Mg at 2.17 Å, 3 Bi at 2.19–2.35 Å
O ×1 at 0.1802 0.0684 0.2690; neighbours 2 Mg at 2.00–2.03 Å, 1 Bi at 2.07 Å
O ×1 at 0.8410 0.9021 0.7081; neighbours 2 Mg at 2.01 Å, 1 Bi at 2.10 Å
O ×1 at 0.3202 0.0408 0.9909; neighbours 3 Bi at 2.15–2.38 Å
O ×1 at 0.5485 0.0570 0.4660; neighbours 1 Mg at 2.20 Å, 3 Bi at 2.22–2.71 Å
Volume 106.1 Å³ per formula unit, formation energy -1085 kJ/mol

Mg4Bi9O18
Space group P1 (No. 1), 31 atoms in the conventional cell
Cell: a = 8.412 Å, b = 8.601 Å, c = 8.655 Å, α = 106.98 °, β = 111.86 °, γ = 108.60 °
Mg ×1 at 0.1932 0.6982 0.9095; neighbours 5 O at 2.00–2.25 Å
Mg ×1 at 0.6908 0.5183 0.7500; neighbours 5 O at 1.98–2.16 Å
Mg ×1 at 0.8651 0.2239 0.6846; neighbours 4 O at 1.96–2.05 Å
Mg ×1 at 0.8807 0.4137 0.0853; neighbours 5 O at 2.03–2.17 Å
Bi ×1 at 0.3312 0.1472 0.8411; neighbours 4 O at 2.07–2.53 Å
Bi ×1 at 0.9652 0.0149 0.9632; neighbours 4 O at 2.05–2.28 Å
Bi ×1 at 0.2027 0.3155 0.5438; neighbours 5 O at 2.15–2.55 Å
Bi ×1 at 0.4563 0.7930 0.7129; neighbours 5 O at 2.13–2.62 Å
Bi ×1 at 0.5752 0.1820 0.2943; neighbours 4 O at 2.07–2.60 Å
Bi ×1 at 0.9159 0.6409 0.4803; neighbours 7 O at 2.13–2.88 Å
Bi ×1 at 0.1599 0.8088 0.2609; neighbours 6 O at 2.08–2.80 Å
Bi ×1 at 0.3616 0.4834 0.2500; neighbours 4 O at 2.09–2.21 Å
Bi ×1 at 0.6542 0.8078 0.1773; neighbours 6 O at 2.11–2.87 Å
O ×1 at 0.4872 0.9123 0.9903; neighbours 3 Bi at 2.19–2.60 Å, 1 Mg at 2.25 Å
O ×1 at 0.4640 0.3434 0.7548; neighbours 1 Mg at 2.04 Å, 2 Bi at 2.15–2.19 Å
O ×1 at 0.2228 0.5790 0.6941; neighbours 1 Mg at 2.00 Å, 3 Bi at 2.13–2.88 Å
O ×1 at 0.7216 0.7744 0.8702; neighbours 1 Mg at 2.02 Å, 3 Bi at 2.05–2.87 Å
O ×1 at 0.2189 0.9213 0.5872; neighbours 4 Bi at 2.07–2.62 Å
O ×1 at 0.7583 0.3755 0.5835; neighbours 2 Mg at 1.98–2.03 Å, 2 Bi at 2.11–2.81 Å
O ×1 at 0.4415 0.4965 0.5274; neighbours 1 Mg at 2.16 Å, 3 Bi at 2.20–2.52 Å
O ×1 at 0.7280 0.0539 0.4021; neighbours 1 Mg at 2.05 Å, 2 Bi at 2.09–2.12 Å
O ×1 at 0.1666 0.5589 0.3018; neighbours 1 Mg at 2.05 Å, 2 Bi at 2.09–2.29 Å
O ×1 at 0.1118 0.2181 0.7533; neighbours 1 Mg at 1.96 Å, 2 Bi at 2.07–2.47 Å
O ×1 at 0.6640 0.6876 0.3985; neighbours 3 Bi at 2.15–2.42 Å
O ×1 at 0.7690 0.3489 0.2458; neighbours 1 Mg at 2.05 Å, 2 Bi at 2.07–2.26 Å
O ×1 at 0.8927 0.6641 0.2350; neighbours 3 Bi at 2.08–2.65 Å, 1 Mg at 2.11 Å
O ×1 at 0.3672 0.6732 0.1240; neighbours 1 Mg at 2.01 Å, 3 Bi at 2.11–2.80 Å
O ×1 at 0.8066 0.1722 0.8754; neighbours 2 Mg at 2.02–2.03 Å, 1 Bi at 2.28 Å
O ×1 at 0.1047 0.8886 0.8620; neighbours 3 Bi at 2.08–2.79 Å, 1 Mg at 2.09 Å
O ×1 at 0.0861 0.0467 0.2323; neighbours 3 Bi at 2.05–2.55 Å
O ×1 at 0.9720 0.5876 0.9640; neighbours 3 Mg at 2.09–2.17 Å, 1 Bi at 2.22 Å
Volume 487.1 Å³ per formula unit, formation energy -4500 kJ/mol

## MMg14Bi (Amm2), M = Li, Na and Rb (±0.05 eV per atom)

| compound | a (Å) | b (Å) | c (Å) | volume per formula unit (Å³) | shortest distance from M (Å) | formation energy (eV per formula unit) |
| --- | --- | --- | --- | --- | --- | --- |
| LiMg14Bi | 10.383 | 6.318 | 11.109 | 364.3 | 3.16 | -0.66 |
| NaMg14Bi | 10.468 | 6.381 | 11.222 | 374.8 | 3.19 | -0.25 |
| RbMg14Bi | 10.568 | 6.595 | 11.489 | 400.3 | 3.30 | 1.20 |

## Mg14EBi (P-6m2), E = Cr, Mn, Fe, Co, Ni, Cu and Zn (±5 kJ/mol per atom)

- Mg14CrBi: a 6.347 Å, c 10.270 Å, E–Mg distance 3.07 Å, formation energy from the elements 58 kJ/mol
- Mg14MnBi: a 6.348 Å, c 10.295 Å, E–Mg distance 3.08 Å, formation energy from the elements 6 kJ/mol
- Mg14FeBi: a 6.314 Å, c 10.183 Å, E–Mg distance 3.01 Å, formation energy from the elements 72 kJ/mol
- Mg14CoBi: a 6.301 Å, c 10.106 Å, E–Mg distance 2.95 Å, formation energy from the elements 53 kJ/mol
- Mg14NiBi: a 6.293 Å, c 10.120 Å, E–Mg distance 2.94 Å, formation energy from the elements 0 kJ/mol
- Mg14CuBi: a 6.307 Å, c 10.244 Å, E–Mg distance 3.01 Å, formation energy from the elements 1 kJ/mol
- Mg14ZnBi: a 6.332 Å, c 10.325 Å, E–Mg distance 3.08 Å, formation energy from the elements -25 kJ/mol

## Mg14LBi (P-6m2), L = Y, Nb, Mo and Cd (±0.05 eV per atom)

{"compound": "Mg14YBi", "a (Å)": "6.494", "c (Å)": "10.413", "volume per formula unit (Å³)": "380.3", "formation energy from the elements (eV per formula unit)": "-0.58"}
{"compound": "Mg14NbBi", "a (Å)": "6.344", "c (Å)": "10.187", "volume per formula unit (Å³)": "355.0", "formation energy from the elements (eV per formula unit)": "0.56"}
{"compound": "Mg14MoBi", "a (Å)": "6.308", "c (Å)": "10.124", "volume per formula unit (Å³)": "348.9", "formation energy from the elements (eV per formula unit)": "1.17"}
{"compound": "Mg14CdBi", "a (Å)": "6.364", "c (Å)": "10.374", "volume per formula unit (Å³)": "363.9", "formation energy from the elements (eV per formula unit)": "-0.51"}

## Polymorphs of MgBi2O5 (±5 kJ/mol)

1) P2_1, 111.7 Å³ per formula unit, energy above the lowest 44.0 kJ/mol; a = 3.926 Å, b = 11.114 Å, c = 5.186 Å, β = 99.3 °
   Mg (0.705, 0.224, 0.813): 5 O at 1.96–2.11 Å
   Bi (0.335, 0.063, 0.236): 6 O at 2.16–2.68 Å
   Bi (0.687, 0.873, 0.795): 6 O at 2.01–2.16 Å
   O (0.772, 0.730, 0.058): 2 Mg at 2.05–2.09 Å, 2 Bi at 2.09–2.40 Å
   O (0.695, 0.052, 0.963): 1 Mg at 2.07 Å, 3 Bi at 2.16–2.68 Å
   O (0.228, 0.882, 0.960): 1 Mg at 2.11 Å, 3 Bi at 2.12–2.47 Å
   O (0.230, 0.453, 0.537): 2 Bi at 2.01–2.27 Å
   O (0.421, 0.732, 0.568): 1 Mg at 1.96 Å, 2 Bi at 2.14–2.26 Å
2) P2_1/c, 124.8 Å³ per formula unit, energy above the lowest 77.5 kJ/mol; a = 5.384 Å, b = 12.051 Å, c = 8.319 Å, β = 112.3 °
   Mg (0.948, 0.921, 0.832): 6 O at 2.00–2.17 Å
   Bi (0.322, 0.638, 0.035): 4 O at 1.97–2.01 Å
   Bi (0.440, 0.098, 0.842): 6 O at 2.14–2.69 Å
   O (0.707, 0.056, 0.680): 2 Bi at 1.99–2.37 Å, 1 Mg at 2.17 Å
   O (0.178, 0.949, 0.682): 2 Bi at 1.98–2.36 Å, 1 Mg at 2.10 Å
   O (0.308, 0.186, 0.333): 2 Bi at 1.97–2.69 Å, 1 Mg at 2.00 Å
   O (0.738, 0.521, 0.483): 2 Mg at 2.10–2.17 Å, 2 Bi at 2.14–2.23 Å
   O (0.807, 0.295, 0.520): 2 Bi at 2.01–2.35 Å, 1 Mg at 2.08 Å
3) Cmcm, 121.3 Å³ per formula unit, energy above the lowest 97.0 kJ/mol; a = 4.224 Å, b = 10.546 Å, c = 10.889 Å
   Mg (0.000, 0.311, 0.250): 6 O at 2.04–2.26 Å
   Bi (0.500, 0.138, 0.073): 6 O at 2.10–2.54 Å
   O (0.000, 0.258, 0.750): 2 Bi at 2.22 Å, 2 Mg at 2.23 Å
   O (0.500, 0.317, 0.583): 3 Bi at 2.17–2.54 Å, 1 Mg at 2.26 Å
   O (0.000, 0.443, 0.114): 1 Mg at 2.04 Å, 2 Bi at 2.10–2.20 Å
4) Pbca, 107.5 Å³ per formula unit, energy above the lowest 0.0 kJ/mol; a = 5.337 Å, b = 15.818 Å, c = 10.182 Å
   Mg (0.495, 0.912, 0.349): 6 O at 2.03–2.33 Å
   Bi (0.071, 0.064, 0.382): 6 O at 2.02–2.15 Å
   Bi (0.938, 0.748, 0.863): 6 O at 2.13–2.70 Å
   O (0.931, 0.176, 0.304): 3 Bi at 2.08–2.38 Å
   O (0.193, 0.551, 0.968): 2 Bi at 2.09–2.13 Å, 1 Mg at 2.10 Å
   O (0.229, 0.670, 0.770): 2 Mg at 2.09–2.17 Å, 2 Bi at 2.13–2.19 Å
   O (0.799, 0.003, 0.265): 2 Bi at 2.11–2.15 Å, 2 Mg at 2.12–2.33 Å
   O (0.313, 0.369, 0.993): 3 Bi at 2.02–2.70 Å, 1 Mg at 2.03 Å

## Polymorphs of LiMg6BiO8 (±2 kcal/mol)

1) P4/mmm, 166.9 Å³ per formula unit, relative energy 19.1 kcal/mol
   Li: 6 O at 2.07–2.19 Å
   Mg: 6 O at 1.95–2.41 Å
   Bi: 6 O at 2.19–2.30 Å
   O: 0 to 2 Li at 2.07–2.19 Å, 4 to 6 Mg at 1.95–2.41 Å, 0 to 2 Bi at 2.19–2.30 Å
2) P4/mmm, 165.5 Å³ per formula unit, relative energy 0.0 kcal/mol
   Li: 6 O at 2.18–2.29 Å
   Mg: 6 O at 2.01–2.30 Å
   Bi: 6 O at 2.18–2.36 Å
   O: 2 to 6 Mg at 2.01–2.30 Å, 0 to 2 Li at 2.18–2.29 Å, 0 to 2 Bi at 2.18–2.36 Å

## Crystal structures (±1.2 kcal/mol per atom)

### MgBi
Space group Cm (No. 8), 12 atoms in the conventional cell
Cell: a = 14.944 Å, b = 4.783 Å, c = 4.490 Å, β = 90.29 °
Mg ×2 at 0.6964 0.0000 0.0009; neighbours 6 Bi at 3.05–3.48 Å, 6 Mg at 3.28–3.49 Å
Mg ×2 at 0.8738 0.0000 0.4996; neighbours 8 Bi at 3.19–3.61 Å, 2 Mg at 3.46–3.49 Å
Mg ×2 at 0.6916 0.5000 0.5016; neighbours 6 Bi at 2.98–3.33 Å, 4 Mg at 3.28 Å
Bi ×2 at 0.5274 0.5000 0.9961; neighbours 6 Mg at 3.19–3.48 Å, 4 Bi at 3.30 Å
Bi ×2 at 0.8228 0.5000 0.0041; neighbours 8 Mg at 2.98–3.38 Å
Bi ×2 at 0.5544 0.0000 0.4978; neighbours 6 Mg at 3.09–3.61 Å, 4 Bi at 3.30 Å
Volume 53.5 Å³ per formula unit, formation energy -6 kcal/mol

### MgBi2
Space group Cmcm (No. 63), 12 atoms in the conventional cell
Cell: a = 3.358 Å, b = 17.559 Å, c = 5.760 Å
Mg ×4 at 0.5000 0.8023 0.2500; neighbours 6 Bi at 2.97–3.23 Å, 2 Mg at 3.36 Å
Bi ×4 at 0.0000 0.9594 0.2500; neighbours 4 Bi at 3.21–3.36 Å, 2 Mg at 3.23 Å
Bi ×4 at 0.0000 0.6569 0.2500; neighbours 4 Mg at 2.97–3.05 Å, 2 Bi at 3.36 Å
Volume 84.9 Å³ per formula unit, formation energy -5 kcal/mol

### Mg2Bi
Space group P2_1/m (No. 11), 6 atoms in the conventional cell
Cell: a = 4.559 Å, b = 4.460 Å, c = 7.573 Å, β = 100.84 °
Mg ×2 at 0.1827 0.2500 0.1658; neighbours 5 Bi at 3.03–3.29 Å, 4 Mg at 3.20–3.51 Å
Mg ×2 at 0.7355 0.2500 0.4962; neighbours 4 Bi at 2.96–3.27 Å, 8 Mg at 3.10–3.51 Å
Bi ×2 at 0.2781 0.2500 0.7807; neighbours 9 Mg at 2.96–3.29 Å
Volume 75.6 Å³ per formula unit, formation energy -13 kcal/mol

### MgBi2
Space group C2/m (No. 12), 12 atoms in the conventional cell
Cell: a = 12.889 Å, b = 3.356 Å, c = 8.186 Å, β = 104.46 °
Mg ×4 at 0.3659 0.0000 0.9957; neighbours 7 Bi at 3.06–3.49 Å, 5 Mg at 3.36–3.44 Å
Bi ×4 at 0.2364 0.5000 0.7033; neighbours 3 Mg at 3.06–3.07 Å, 5 Bi at 3.17–3.68 Å
Bi ×4 at 0.4845 0.5000 0.7157; neighbours 4 Mg at 3.14–3.49 Å, 6 Bi at 3.17–3.68 Å
Volume 85.7 Å³ per formula unit, formation energy -5 kcal/mol

### Mg3Bi2
Space group P-3m1 (No. 164), 5 atoms in the conventional cell
Cell: a = 4.626 Å, c = 7.335 Å
Mg ×2 at 0.3333 0.6667 0.6299; neighbours 4 Bi at 2.88–2.99 Å, 3 Mg at 3.28 Å
Mg ×1 at 0.0000 0.0000 0.0000; neighbours 6 Bi at 3.13 Å
Bi ×2 at 0.3333 0.6667 0.2229; neighbours 7 Mg at 2.88–3.13 Å
Volume 135.9 Å³ per formula unit, formation energy -39 kcal/mol

### MgBi2
Space group C2/c (No. 15), 12 atoms in the conventional cell
Cell: a = 6.528 Å, b = 11.217 Å, c = 5.151 Å, β = 112.51 °
Mg ×4 at 0.0000 0.6563 0.2500; neighbours 8 Bi at 3.04–3.46 Å
Bi ×8 at 0.2646 0.3823 0.3746; neighbours 4 Mg at 3.04–3.46 Å, 4 Bi at 3.19–3.69 Å
Volume 87.1 Å³ per formula unit, formation energy -4 kcal/mol